Polymorphs of Hf2TcZn (calculated, ±3 kJ/mol)

A) Fm-3m, 70.2 Å³ per formula unit, relative energy 14.4 kJ/mol
   Hf: 4 Tc at 2.84 Å, 4 Zn at 2.84 Å, 6 Hf at 3.27 Å
   Zn: 8 Hf at 2.84 Å, 6 Tc at 3.27 Å
   Tc: 8 Hf at 2.84 Å, 6 Zn at 3.27 Å

B) P4/mmm, 69.7 Å³ per formula unit, relative energy 0.0 kJ/mol
   Hf: 4 Zn at 2.83 Å, 4 Tc at 2.83 Å, 6 Hf at 3.24–3.33 Å
   Zn: 8 Hf at 2.83 Å, 4 Tc at 3.24 Å
   Tc: 8 Hf at 2.83 Å, 4 Zn at 3.24 Å, 2 Tc at 3.33 Å

---

Polymorphs of Hf3Bi

A) I4/mmm, 88.9 Å³ per formula unit, energy above the lowest 0.0 kJ/mol; a = 4.347 Å, c = 9.409 Å
   Hf (0.500, 0.000, 0.750): 12 Hf at 3.07–4.35 Å, 4 Bi at 3.20 Å
   Hf (0.500, 0.500, 0.000): 4 Bi at 3.07 Å, 12 Hf at 3.20–4.35 Å
   Bi (0.500, 0.500, 0.500): 12 Hf at 3.07–3.20 Å

B) P6_3/mmc, 87.5 Å³ per formula unit, energy above the lowest 9.9 kJ/mol; a = 6.257 Å, c = 5.161 Å
   Hf (0.327, 0.164, 0.750): 8 Hf at 3.07–3.19 Å, 4 Bi at 3.13–3.17 Å
   Bi (0.667, 0.333, 0.250): 12 Hf at 3.13–3.17 Å

---

Polymorphs of Hf3Co

A) Pm-3m, 76.0 Å³ per formula unit, relative energy 95.5 kJ/mol
   Hf: 14 Hf at 3.00–4.24 Å, 4 Co at 3.00 Å
   Co: 12 Hf at 3.00 Å

B) Immm, 75.8 Å³ per formula unit, relative energy 0.0 kJ/mol
   Hf: 4 Co at 2.65–3.65 Å, 11 Hf at 2.98–4.16 Å
   Hf: 4 Co at 2.90 Å, 10 Hf at 3.18–3.27 Å
   Co: 12 Hf at 2.65–3.65 Å, 2 Co at 3.27 Å

---

Polymorphs of Hf3N2

a) R-3m, 69.0 Å³ per formula unit, energy above the lowest 0.0 kJ/mol; a = 3.203 Å, c = 23.290 Å
   Hf (0.000, 0.000, 0.779): 3 N at 2.29 Å
   Hf (0.000, 0.000, 0.000): 6 N at 2.25 Å
   N (0.667, 0.333, 0.945): 6 Hf at 2.25–2.29 Å

b) R3m, 69.2 Å³ per formula unit, energy above the lowest 46.6 kJ/mol; a = 3.181 Å, c = 23.673 Å
   Hf (0.667, 0.333, 0.334): 3 N at 2.25 Å
   Hf (0.667, 0.333, 0.556): 6 N at 2.27–2.30 Å
   Hf (0.333, 0.667, 0.444): 3 N at 2.23 Å
   N (0.000, 0.000, 0.613): 6 Hf at 2.25–2.27 Å
   N (0.000, 0.000, 0.497): 6 Hf at 2.23–2.30 Å

---

Polymorphs of Hf3N2O3 (±7 meV/atom)

1) Cm, 111.0 Å³ per formula unit, relative energy 0 meV/atom
   Hf: 2 to 4 O at 1.99–2.32 Å, 2 to 4 N at 2.10–2.24 Å
   N: 4 Hf at 2.10–2.24 Å
   O: 3 to 4 Hf at 1.99–2.32 Å

2) Cmc2_1, 111.6 Å³ per formula unit, relative energy 74 meV/atom
   Hf: 2 to 3 N at 2.03–2.22 Å, 3 to 4 O at 2.03–2.48 Å
   N: 3 to 4 Hf at 2.03–2.22 Å
   O: 3 to 4 Hf at 2.03–2.48 Å

3) Cm, 111.4 Å³ per formula unit, relative energy 41 meV/atom
   Hf: 3 to 4 O at 2.02–2.39 Å, 2 to 3 N at 2.03–2.21 Å
   N: 3 to 4 Hf at 2.03–2.21 Å
   O: 3 to 4 Hf at 2.02–2.39 Å

---

Polymorphs of Hf3N4

a) R-3m, 83.6 Å³ per formula unit, relative energy 77 meV/atom; a = 3.396 Å, c = 25.107 Å
   Hf (0.333, 0.667, 0.445): 7 N at 2.03–2.57 Å
   Hf (0.333, 0.667, 0.667): 6 N at 2.26 Å
   N (0.000, 0.000, 0.378): 6 Hf at 2.26–2.57 Å
   N (0.667, 0.333, 0.466): 4 Hf at 2.03–2.25 Å
b) Fd-3m, 92.4 Å³ per formula unit, relative energy 45 meV/atom; a = 9.042 Å; origin choice 2
   Hf (0.250, 0.750, 0.500): 6 N at 2.19 Å
   Hf (0.125, 0.625, 0.125): 4 N at 2.08 Å
   N (0.008, 0.008, 0.242): 4 Hf at 2.08–2.19 Å
c) I-43d, 74.5 Å³ per formula unit, relative energy 43 meV/atom; a = 6.681 Å
   Hf (0.750, 0.375, 0.500): 8 N at 2.21–2.43 Å
   N (0.568, 0.068, 0.432): 6 Hf at 2.21–2.43 Å
d) Pnma, 84.2 Å³ per formula unit, relative energy 0 meV/atom; a = 9.726 Å, b = 3.238 Å, c = 10.693 Å
   Hf (0.069, 0.750, 0.876): 6 N at 2.08–2.35 Å
   Hf (0.108, 0.750, 0.407): 7 N at 2.08–2.70 Å
   Hf (0.229, 0.750, 0.147): 7 N at 2.06–3.04 Å
   N (0.008, 0.750, 0.225): 5 Hf at 2.08–3.04 Å
   N (0.103, 0.250, 0.530): 4 Hf at 2.06–2.16 Å
   N (0.142, 0.250, 0.018): 6 Hf at 2.29–2.70 Å
   N (0.237, 0.250, 0.286): 5 Hf at 2.12–2.43 Å